Relaxed crystal structures (calculated, ±0.05 eV per atom)

### Ba2TmReO6
Space group Fm-3m (No. 225), 40 atoms in the conventional cell
Cell: a = 8.313 Å
Ba ×8; neighbours 12 O at 2.94 Å
Tm ×4; neighbours 6 O at 2.19 Å
Re ×4; neighbours 6 O at 1.97 Å
O ×24; neighbours 1 Re at 1.97 Å, 1 Tm at 2.19 Å, 4 Ba at 2.94 Å
Volume 143.6 Å³ per formula unit, formation energy −29.57 eV per formula unit

### Sr7CaTi8O20
Space group P1 (No. 1), 144 atoms in the conventional cell
Cell: a = 11.037 Å, b = 11.064 Å, c = 17.372 Å, α = 108.56 °, β = 108.48 °, γ = 90.02 °
Sr: neighbours 10 O at 2.50–3.05 Å
Ca: neighbours 10 O at 2.39–3.13 Å
Ti: neighbours 4 to 6 O at 1.86–2.01 Å
O: neighbours 2 Ti at 1.86–2.01 Å, 1 to 4 Sr at 2.50–3.05 Å, 0 to 3 Ca at 2.39–3.13 Å
Volume 473.8 Å³ per formula unit, formation energy −113.91 eV per formula unit

### Na9Mg5NbSi3S6O36
Space group Cc (No. 9), 240 atoms in the conventional cell
Cell: a = 15.252 Å, b = 8.899 Å, c = 21.809 Å, β = 90.58 °
Na ×4; neighbours 6 O at 2.32–2.78 Å
Na ×4; neighbours 6 O at 2.33–2.67 Å
Na ×4; neighbours 6 O at 2.25–2.83 Å
Na ×4; neighbours 7 O at 2.29–2.79 Å
Na ×4; neighbours 6 O at 2.29–2.51 Å
Na ×4; neighbours 7 O at 2.29–2.66 Å
Na ×4; neighbours 6 O at 2.25–2.70 Å
Na ×4; neighbours 6 O at 2.34–2.85 Å
Na ×4; neighbours 6 O at 2.29–2.84 Å
Mg ×4; neighbours 5 O at 1.94–2.24 Å
Mg ×4; neighbours 6 O at 1.90–2.45 Å
Mg ×4; neighbours 6 O at 1.95–2.27 Å
Mg ×4; neighbours 6 O at 2.05–2.19 Å
Mg ×4; neighbours 6 O at 1.94–2.18 Å
Nb ×4; neighbours 6 O at 1.84–2.17 Å
Si ×4; neighbours 4 O at 1.59–1.70 Å
Si ×4; neighbours 4 O at 1.58–1.75 Å
Si ×4; neighbours 4 O at 1.58–1.72 Å
S ×4; neighbours 4 O at 1.44–1.51 Å
S ×4; neighbours 4 O at 1.46–1.49 Å
S ×4; neighbours 4 O at 1.47–1.48 Å
S ×4; neighbours 4 O at 1.46–1.49 Å
S ×4; neighbours 4 O at 1.44–1.49 Å
S ×4; neighbours 4 O at 1.45–1.51 Å
O ×4; neighbours 1 Si at 1.60 Å, 1 Mg at 1.94 Å, 2 Na at 2.29–2.33 Å
O ×4; neighbours 1 Si at 1.58 Å, 1 Mg at 1.95 Å, 1 Na at 2.29 Å
O ×4; neighbours 1 S at 1.44 Å, 1 Mg at 2.08 Å
O ×4; neighbours 1 Si at 1.59 Å, 1 Mg at 1.90 Å, 1 Na at 2.25 Å
O ×4; neighbours 1 S at 1.46 Å, 1 Mg at 2.10 Å, 1 Na at 2.48 Å
O ×4; neighbours 1 Si at 1.61 Å, 1 Mg at 2.01 Å, 2 Na at 2.29–2.33 Å
O ×4; neighbours 1 S at 1.47 Å, 1 Mg at 1.98 Å, 1 Na at 2.55 Å
O ×4; neighbours 1 S at 1.47 Å, 1 Mg at 2.11 Å, 1 Na at 2.32 Å
O ×4; neighbours 1 S at 1.49 Å, 1 Mg at 2.17 Å, 2 Na at 2.38–2.57 Å
O ×4; neighbours 1 S at 1.46 Å, 1 Mg at 2.07 Å
O ×4; neighbours 1 S at 1.47 Å, 1 Mg at 2.10 Å, 1 Na at 2.51 Å
O ×4; neighbours 1 S at 1.47 Å, 1 Mg at 2.05 Å, 1 Na at 2.47 Å
O ×4; neighbours 1 S at 1.44 Å, 1 Mg at 2.03 Å
O ×4; neighbours 1 Si at 1.58 Å, 1 Mg at 1.94 Å, 1 Na at 2.29 Å
O ×4; neighbours 1 S at 1.45 Å, 1 Mg at 2.02 Å, 1 Na at 2.66 Å
O ×4; neighbours 1 S at 1.49 Å, 1 Nb at 2.17 Å
O ×4; neighbours 1 S at 1.51 Å, 1 Nb at 2.06 Å
O ×4; neighbours 1 Si at 1.72 Å, 1 Nb at 1.86 Å, 1 Na at 2.51 Å
O ×4; neighbours 1 S at 1.47 Å, 1 Mg at 2.24 Å, 3 Na at 2.43–2.70 Å
O ×4; neighbours 1 S at 1.45 Å, 2 Na at 2.33 Å
O ×4; neighbours 1 Si at 1.59 Å, 1 Mg at 1.98 Å, 2 Na at 2.25–2.36 Å
O ×4; neighbours 1 S at 1.47 Å, 1 Mg at 2.17 Å, 2 Na at 2.37–2.57 Å
O ×4; neighbours 1 S at 1.48 Å, 3 Na at 2.35–2.84 Å, 1 Mg at 2.45 Å
O ×4; neighbours 1 S at 1.48 Å, 1 Mg at 2.13 Å, 2 Na at 2.38–2.59 Å
O ×4; neighbours 1 Si at 1.61 Å, 1 Mg at 1.95 Å, 3 Na at 2.38–2.52 Å
O ×4; neighbours 1 S at 1.46 Å, 1 Mg at 2.27 Å, 3 Na at 2.34–2.83 Å
O ×4; neighbours 1 Si at 1.61 Å, 1 Mg at 2.02 Å, 3 Na at 2.39–2.67 Å
O ×4; neighbours 1 S at 1.48 Å, 1 Mg at 2.13 Å, 2 Na at 2.35–2.41 Å
O ×4; neighbours 1 Si at 1.64 Å, 1 Mg at 2.06 Å, 4 Na at 2.34–2.85 Å
O ×4; neighbours 1 S at 1.47 Å, 1 Mg at 2.19 Å, 2 Na at 2.38–2.52 Å
O ×4; neighbours 1 S at 1.49 Å, 1 Mg at 2.11 Å, 2 Na at 2.38 Å
O ×4; neighbours 1 S at 1.46 Å, 1 Mg at 2.11 Å, 1 Na at 2.79 Å
O ×4; neighbours 1 S at 1.47 Å, 1 Mg at 2.18 Å, 1 Na at 2.32 Å
O ×4; neighbours 1 Si at 1.70 Å, 1 Nb at 1.89 Å, 2 Na at 2.41–2.51 Å
O ×4; neighbours 1 Si at 1.75 Å, 1 Nb at 1.84 Å, 2 Na at 2.47–2.78 Å
O ×4; neighbours 1 S at 1.51 Å, 1 Nb at 2.07 Å, 1 Na at 2.41 Å
Volume 740.0 Å³ per formula unit, formation energy −142.26 eV per formula unit

### KAlH4
Space group Pnma (No. 62), 24 atoms in the conventional cell
Cell: a = 8.658 Å, b = 5.661 Å, c = 7.189 Å
K ×4; neighbours 10 H at 2.61–3.11 Å
Al ×4; neighbours 4 H at 1.61 Å
H ×8; neighbours 1 Al at 1.62 Å, 3 K at 2.69–2.96 Å
H ×4; neighbours 1 Al at 1.62 Å, 3 K at 2.74–3.11 Å
H ×4; neighbours 1 Al at 1.61 Å, 1 K at 2.61 Å
Volume 88.1 Å³ per formula unit, formation energy −1.61 eV per formula unit


Relaxed crystal structure (±0.03 eV/atom)

### Zn3Se
Space group I4mm (No. 107), 8 atoms in the conventional cell
Cell: a = 3.959 Å, c = 11.285 Å
Zn ×2 at 0.5000 0.5000 0.1434
Zn ×4 at 0.0000 0.5000 0.0021
Se ×2 at 0.0000 0.0000 0.8550
Volume 88.4 Å³ per formula unit, formation energy -0.112 eV/atom